# Relaxed crystal structures (computed, ±0.05 eV/atom)

Be2HfBi
Space group R3m (No. 160), 12 atoms in the conventional cell
Cell: a = 3.843 Å, c = 15.681 Å
Hf ×3 at 0.0000 0.0000 0.2826; neighbours 6 Be at 2.58–2.61 Å, 4 Bi at 3.07–3.11 Å, 6 Hf at 3.84 Å
Be ×3 at 0.0000 0.0000 0.0374; neighbours 3 Be at 2.22 Å, 3 Hf at 2.61 Å, 3 Bi at 2.81 Å
Be ×3 at 0.6667 0.3333 0.0329; neighbours 3 Be at 2.22 Å, 3 Hf at 2.58 Å, 3 Bi at 2.85 Å
Bi ×3 at 0.3333 0.6667 0.1473; neighbours 6 Be at 2.81–2.85 Å, 4 Hf at 3.07–3.11 Å
Volume 66.9 Å³ per formula unit, formation energy 0.058 eV/atom

TmCu
Space group Pm-3m (No. 221), 2 atoms in the conventional cell
Cell: a = 3.399 Å
Tm ×1 at 0.0000 0.0000 0.0000; neighbours 8 Cu at 2.94 Å, 6 Tm at 3.40 Å
Cu ×1 at 0.5000 0.5000 0.5000; neighbours 8 Tm at 2.94 Å
Volume 39.3 Å³ per formula unit, formation energy -0.260 eV/atom

* * *

# Relaxed crystal structures (±0.7 kcal/mol per atom)

BaSrMn2O6
Space group P6_3/mmc (No. 194), 20 atoms in the conventional cell
Cell: a = 5.541 Å, c = 9.069 Å
Ba ×2 at 0.0000 0.0000 0.0000
Sr ×2 at 0.3333 0.6667 0.7500
Mn ×4 at 0.6667 0.3333 0.6125
O ×6 at 0.5000 0.5000 0.0000
O ×6 at 0.8158 0.1842 0.7500
Volume 120.6 Å³ per formula unit, formation energy -590 kcal/mol

Sr6BP5O20
Space group I-4c2 (No. 120), 128 atoms in the conventional cell
Cell: a = 9.723 Å, c = 18.963 Å
Sr ×8 at 0.7204 0.2204 0.5000
Sr ×16 at 0.6997 0.4936 0.8349
B ×4 at 0.5000 0.0000 0.7500
P ×16 at 0.7948 0.4767 0.6515
P ×4 at 0.5000 0.5000 0.0000
O ×16 at 0.9886 0.1646 0.8061
O ×16 at 0.0977 0.6424 0.8861
O ×16 at 0.7707 0.3503 0.6072
O ×16 at 0.5987 0.9210 0.7094
O ×16 at 0.8702 0.0300 0.9558
Volume 448.1 Å³ per formula unit, formation energy -2343 kcal/mol